# Crystal structures (computed, from a machine-learned potential, ±5 kJ/mol per atom)

Hg2H6As5O2F31
Space group P2_1/c (No. 14), 92 atoms in the conventional cell
Cell: a = 10.890 Å, b = 10.803 Å, c = 10.075 Å, β = 109.91 °
Hg ×4 at 0.5333 0.6460 0.6431
As ×2 at 0.5000 0.0000 0.5000
As ×4 at 0.7996 0.8258 0.9529
As ×4 at 0.2451 0.8202 0.7430
H ×4 at 0.8807 0.0653 0.5626
H ×4 at 0.8949 0.0686 0.7254
H ×4 at 0.9077 0.9383 0.6524
O ×4 at 0.9260 0.0271 0.6557
F ×2 at 0.5000 0.5000 0.5000
F ×4 at 0.5470 0.8523 0.5621
F ×4 at 0.5237 0.0494 0.6706
F ×4 at 0.6582 0.0329 0.5224
F ×4 at 0.6560 0.7505 0.8401
F ×4 at 0.8641 0.6800 0.0011
F ×4 at 0.9360 0.8928 0.0663
F ×4 at 0.7240 0.9642 0.9017
F ×4 at 0.8598 0.8291 0.8170
F ×4 at 0.7306 0.8174 0.0848
F ×4 at 0.3842 0.7847 0.7022
F ×4 at 0.2061 0.6651 0.7271
F ×4 at 0.1576 0.8367 0.5643
F ×4 at 0.1093 0.8517 0.7833
F ×4 at 0.2864 0.9742 0.7493
F ×4 at 0.3347 0.8007 0.9189
Volume 557.3 Å³ per formula unit, formation energy −8891 kJ/mol

K2Ta2O3F6
Space group Pnma (No. 62), 52 atoms in the conventional cell
Cell: a = 10.152 Å, b = 5.565 Å, c = 14.306 Å
K ×4 at 0.7457 0.7500 0.2083
K ×4 at 0.9393 0.7500 0.9016
Ta ×4 at 0.7811 0.7500 0.4920
Ta ×4 at 0.5641 0.7500 0.8492
O ×8 at 0.3700 0.4987 0.0713
O ×4 at 0.8908 0.7500 0.6003
F ×4 at 0.6468 0.7500 0.3926
F ×4 at 0.7646 0.2500 0.2835
F ×8 at 0.9849 0.4887 0.2554
F ×8 at 0.8375 0.4865 0.0516
Volume 202.1 Å³ per formula unit, formation energy −4139 kJ/mol